Crystal structures (calculated, from a machine-learned potential, ±0.07 eV/atom)

### PrPtSn
Space group P-62m (No. 189), 9 atoms in the conventional cell
Cell: a = 7.523 Å, c = 4.096 Å
Pr ×3; neighbours 5 Pt at 3.06–3.09 Å, 6 Sn at 3.26–3.39 Å, 6 Pr at 3.94–4.10 Å
Sn ×3; neighbours 4 Pt at 2.80–2.86 Å, 6 Pr at 3.26–3.39 Å, 2 Sn at 3.30 Å
Pt ×2; neighbours 3 Sn at 2.86 Å, 6 Pr at 3.06 Å
Pt ×1; neighbours 6 Sn at 2.80 Å, 3 Pr at 3.09 Å
Volume 66.9 Å³ per formula unit, formation energy −1.162 eV/atom
Same arrangement of atoms: ThCoSn, YAuCd, MgPrPt, HfRuP

### KBeH6N3
Space group Pbca (No. 61), 176 atoms in the conventional cell
Cell: a = 10.583 Å, b = 12.965 Å, c = 12.940 Å
K ×8; neighbours 7 N at 2.93–3.32 Å
K ×8; neighbours 8 N at 2.86–3.40 Å
Be ×8; neighbours 3 N at 1.60–1.62 Å
Be ×8; neighbours 3 N at 1.60–1.62 Å
H ×8; neighbours 1 N at 1.01 Å
H ×8; neighbours 1 N at 1.01 Å
H ×8; neighbours 1 N at 1.01 Å
H ×8; neighbours 1 N at 1.01 Å
H ×8; neighbours 1 N at 1.01 Å
H ×8; neighbours 1 N at 1.01 Å
H ×8; neighbours 1 N at 1.01 Å
H ×8; neighbours 1 N at 1.01 Å
H ×8; neighbours 1 N at 1.01 Å
H ×8; neighbours 1 N at 1.01 Å
H ×8; neighbours 1 N at 1.01 Å
H ×8; neighbours 1 N at 1.01 Å
N ×8; neighbours 2 H at 1.01 Å, 1 Be at 1.62 Å, 2 K at 2.94–2.98 Å
N ×8; neighbours 2 H at 1.01 Å, 1 Be at 1.60 Å, 2 K at 2.96–3.00 Å
N ×8; neighbours 2 H at 1.01 Å, 1 Be at 1.61 Å, 4 K at 3.00–3.18 Å
N ×8; neighbours 2 H at 1.01 Å, 1 Be at 1.60 Å, 3 K at 2.86–3.40 Å
N ×8; neighbours 2 H at 1.01 Å, 1 Be at 1.62 Å, 2 K at 2.93–3.03 Å
N ×8; neighbours 2 H at 1.01 Å, 1 Be at 1.61 Å, 2 K at 2.91–3.32 Å
Volume 111.0 Å³ per formula unit, formation energy −0.526 eV/atom

### AgCrHfS4
Space group P2/m (No. 10), 7 atoms in the conventional cell
Cell: a = 6.110 Å, b = 3.573 Å, c = 6.430 Å, β = 90.02 °
Hf ×1; neighbours 6 S at 2.52 Å
Cr ×1; neighbours 6 S at 2.44 Å
Ag ×1; neighbours 6 S at 2.68–2.73 Å
S ×2; neighbours 1 Cr at 2.46 Å, 2 Hf at 2.52 Å, 1 Ag at 2.68 Å
S ×2; neighbours 2 Cr at 2.44 Å, 1 Hf at 2.52 Å, 2 Ag at 2.73 Å
Volume 140.4 Å³ per formula unit, formation energy −1.112 eV/atom

### UIrGa5
Space group P4/mmm (No. 123), 7 atoms in the conventional cell
Cell: a = 4.294 Å, c = 6.780 Å
U ×1; neighbours 12 Ga at 2.96–3.04 Å, 2 Ir at 3.39 Å, 4 U at 4.29 Å
Ga ×1; neighbours 8 Ga at 2.96 Å, 4 U at 3.04 Å
Ga ×4; neighbours 2 Ir at 2.54 Å, 7 Ga at 2.70–3.04 Å, 2 U at 2.96 Å
Ir ×1; neighbours 8 Ga at 2.54 Å, 2 U at 3.39 Å
Volume 125.0 Å³ per formula unit, formation energy −0.555 eV/atom
Same arrangement of atoms: LaRhIn5, DyRhIn5, ErRhIn5, NpFeGa5